# Li2MnNb3O8 polymorphs (calculated, ±9 kJ/mol)

A) Cm, 159.1 Å³ per formula unit, energy above the lowest 0.0 kJ/mol; a = 10.643 Å, b = 5.890 Å, c = 6.252 Å, β = 125.7 °
   Li: 4 to 6 O at 1.93–2.33 Å
   Mn: 4 O at 2.00–2.06 Å
   Nb: 6 O at 1.96–2.20 Å, 0 to 1 Nb at 2.63 Å
   O: 0 to 2 Li at 1.93–2.33 Å, 2 to 3 Nb at 1.96–2.20 Å, 0 to 1 Mn at 2.00–2.06 Å
B) P6_3mc, 157.8 Å³ per formula unit, energy above the lowest 11.0 kJ/mol; a = 6.003 Å, c = 10.112 Å
   Li: 4 O at 1.81–1.98 Å
   Mn: 6 O at 2.13–2.32 Å
   Nb: 6 O at 2.03–2.10 Å, 2 Nb at 2.82 Å
   O: 1 Li at 1.81–1.98 Å, 2 to 3 Nb at 2.03–2.10 Å, 0 to 1 Mn at 2.13–2.32 Å

# Relaxed crystal structures (±0.05 eV/atom)

### Nb4N5
Space group I4/m (No. 87), 18 atoms in the conventional cell
Cell: a = 6.846 Å, c = 4.264 Å
Nb ×8 at 0.6052 0.7844 0.0000; neighbours 6 N at 2.08–2.21 Å
N ×2 at 0.0000 0.0000 0.5000; neighbours 4 Nb at 2.08 Å
N ×8 at 0.4076 0.1936 0.5000; neighbours 5 Nb at 2.14–2.21 Å
Volume 99.9 Å³ per formula unit, formation energy -1.094 eV/atom

### Nb12N11
Space group Cm (No. 8), 46 atoms in the conventional cell
Cell: a = 15.206 Å, b = 6.177 Å, c = 5.355 Å, β = 90.76 °
Nb ×4 at 0.7521 0.7422 0.4770; neighbours 6 N at 2.15–2.26 Å, 1 Nb at 2.86 Å
Nb ×4 at 0.5810 0.2614 0.1559; neighbours 5 N at 2.16–2.25 Å, 1 Nb at 2.89 Å
Nb ×4 at 0.9227 0.2341 0.8387; neighbours 5 N at 2.15–2.29 Å, 2 Nb at 2.88 Å
Nb ×2 at 0.5773 0.5000 0.6926; neighbours 5 N at 2.20 Å, 4 Nb at 2.88 Å
Nb ×2 at 0.9110 0.5000 0.3327; neighbours 6 N at 2.16–2.22 Å
Nb ×2 at 0.7478 0.0000 0.0181; neighbours 6 N at 2.15–2.31 Å
Nb ×2 at 0.5826 0.0000 0.6828; neighbours 6 N at 2.19–2.21 Å
Nb ×2 at 0.9228 0.0000 0.3152; neighbours 5 N at 2.18–2.33 Å
Nb ×2 at 0.7475 0.5000 0.0219; neighbours 6 N at 2.18–2.28 Å, 2 Nb at 2.86 Å
N ×4 at 0.5006 0.7538 0.4964; neighbours 6 Nb at 2.18–2.22 Å
N ×4 at 0.8365 0.7543 0.1528; neighbours 6 Nb at 2.15–2.18 Å
N ×4 at 0.6709 0.2519 0.8263; neighbours 6 Nb at 2.18–2.26 Å
N ×2 at 0.6591 0.5000 0.3542; neighbours 6 Nb at 2.15–2.24 Å
N ×2 at 0.9974 0.5000 0.0095; neighbours 6 Nb at 2.19 Å
N ×2 at 0.8314 0.0000 0.6605; neighbours 6 Nb at 2.21–2.33 Å
N ×2 at 0.8340 0.5000 0.6778; neighbours 6 Nb at 2.20–2.29 Å
N ×2 at 0.6617 0.0000 0.3406; neighbours 6 Nb at 2.18–2.25 Å
Volume 251.5 Å³ per formula unit, formation energy -1.077 eV/atom

### Nb40N17O17
Space group P1 (No. 1), 74 atoms in the conventional cell
Cell: a = 2.935 Å, b = 2.943 Å, c = 112.359 Å, α = 90.28 °, β = 90.25 °, γ = 119.75 °
Nb: neighbours 0 to 6 N at 2.15–2.19 Å, 0 to 2 Nb at 2.83–2.86 Å, 0 to 6 O at 2.24–2.32 Å
N: neighbours 6 Nb at 2.15–2.19 Å
O: neighbours 6 Nb at 2.24–2.32 Å
Volume 842.5 Å³ per formula unit, formation energy -1.278 eV/atom

### NbNO
Space group I4_1md (No. 109), 12 atoms in the conventional cell
Cell: a = 3.921 Å, c = 10.121 Å
Nb ×4 at 0.5000 0.0000 0.4854; neighbours 3 N at 1.91–2.06 Å, 3 O at 1.97–2.36 Å
N ×4 at 0.5000 0.5000 0.0466; neighbours 3 Nb at 1.91–2.06 Å
O ×4 at 0.0000 0.5000 0.2182; neighbours 3 Nb at 1.97–2.36 Å
Volume 38.9 Å³ per formula unit, formation energy -1.726 eV/atom

### Nb27N37O3
Space group Cm (No. 8), 134 atoms in the conventional cell
Cell: a = 9.787 Å, b = 4.182 Å, c = 38.898 Å, β = 92.62 °
Nb: neighbours 4 to 6 N at 1.82–2.55 Å, 0 to 2 O at 2.10–2.39 Å, 0 to 1 Nb at 2.89 Å
N: neighbours 2 to 5 Nb at 1.82–2.55 Å
O: neighbours 4 Nb at 2.10–2.39 Å
Volume 795.2 Å³ per formula unit, formation energy -0.985 eV/atom

### NbNO
Space group P-1 (No. 2), 12 atoms in the conventional cell
Cell: a = 3.969 Å, b = 6.573 Å, c = 6.655 Å, α = 105.22 °, β = 90.62 °, γ = 107.47 °
Nb ×2 at 0.1283 0.2061 0.7143; neighbours 3 O at 1.93–2.15 Å, 3 N at 1.94–2.13 Å
Nb ×2 at 0.2104 0.4169 0.2949; neighbours 2 O at 1.89–2.11 Å, 4 N at 1.98–2.24 Å
N ×2 at 0.6414 0.2777 0.7342; neighbours 3 Nb at 1.94–2.12 Å
N ×2 at 0.2628 0.5177 0.6447; neighbours 4 Nb at 2.02–2.24 Å
O ×2 at 0.0465 0.1170 0.3790; neighbours 3 Nb at 1.95–2.15 Å
O ×2 at 0.1211 0.2484 0.0118; neighbours 2 Nb at 1.89–1.93 Å
Volume 39.8 Å³ per formula unit, formation energy -1.734 eV/atom

### Nb4NO3
Space group P1 (No. 1), 8 atoms in the conventional cell
Cell: a = 4.731 Å, b = 4.740 Å, c = 4.747 Å, α = 87.98 °, β = 85.95 °, γ = 88.75 °
Nb ×1 at 0.2614 0.5392 0.2930; neighbours 3 O at 2.02–2.13 Å, 1 N at 2.10 Å, 1 Nb at 2.70 Å
Nb ×1 at 0.1918 0.9448 0.6792; neighbours 2 O at 2.04–2.18 Å, 1 N at 2.06 Å, 1 Nb at 2.70 Å
Nb ×1 at 0.7147 0.5296 0.7124; neighbours 3 O at 2.04–2.17 Å, 1 N at 2.06 Å
Nb ×1 at 0.7151 0.9775 0.2740; neighbours 3 O at 1.99–2.10 Å, 1 N at 2.06 Å
N ×1 at 0.9613 0.2522 0.4728; neighbours 4 Nb at 2.06–2.10 Å
O ×1 at 0.5633 0.3153 0.0687; neighbours 3 Nb at 1.99–2.04 Å
O ×1 at 0.9591 0.7048 0.0164; neighbours 4 Nb at 2.08–2.18 Å
O ×1 at 0.4584 0.8135 0.9784; neighbours 4 Nb at 2.04–2.17 Å
Volume 106.1 Å³ per formula unit, formation energy -1.527 eV/atom

### Nb10N11O
Space group Pc (No. 7), 44 atoms in the conventional cell
Cell: a = 5.172 Å, b = 10.400 Å, c = 10.356 Å, β = 119.81 °
Nb ×2 at 0.3220 0.9992 0.1629; neighbours 6 N at 2.13–2.19 Å
Nb ×2 at 0.6781 0.4969 0.3375; neighbours 5 N at 2.14–2.19 Å, 1 O at 2.19 Å
Nb ×2 at 0.6608 0.2512 0.1616; neighbours 6 N at 2.13–2.17 Å, 1 Nb at 2.81 Å
Nb ×2 at 0.6836 0.7579 0.1651; neighbours 5 N at 2.01–2.15 Å, 1 O at 2.23 Å
Nb ×2 at 0.9960 0.0018 0.3377; neighbours 6 N at 2.16–2.22 Å
Nb ×2 at 0.3252 0.5023 0.4969; neighbours 5 N at 2.16–2.20 Å, 1 O at 2.22 Å
Nb ×2 at 0.9962 0.4977 0.1615; neighbours 5 N at 2.14–2.18 Å, 1 O at 2.22 Å
Nb ×2 at 0.3431 0.7548 0.3490; neighbours 5 N at 2.05–2.20 Å, 1 O at 2.27 Å, 1 Nb at 2.81 Å
Nb ×2 at 0.3325 0.2508 0.3332; neighbours 6 N at 2.12–2.15 Å
Nb ×2 at 0.6716 0.0002 0.4996; neighbours 6 N at 2.18–2.20 Å
N ×2 at 0.6592 0.8716 0.3301; neighbours 5 Nb at 2.12–2.19 Å
N ×2 at 0.6648 0.3751 0.9958; neighbours 5 Nb at 2.09–2.18 Å
N ×2 at 0.9996 0.6274 0.3275; neighbours 5 Nb at 2.14–2.19 Å
N ×2 at 0.0001 0.3721 0.3312; neighbours 5 Nb at 2.12–2.18 Å
N ×2 at 0.9973 0.1282 0.1698; neighbours 5 Nb at 2.13–2.19 Å
N ×2 at 0.0015 0.8725 0.1689; neighbours 5 Nb at 2.01–2.22 Å
N ×2 at 0.6545 0.8725 0.8288; neighbours 5 Nb at 2.12–2.18 Å
N ×2 at 0.3300 0.8759 0.5014; neighbours 5 Nb at 2.05–2.20 Å
N ×2 at 0.3350 0.1294 0.4997; neighbours 5 Nb at 2.12–2.20 Å
N ×2 at 0.6643 0.3715 0.5014; neighbours 5 Nb at 2.13–2.20 Å
N ×2 at 0.3369 0.3740 0.1679; neighbours 5 Nb at 2.13–2.18 Å
O ×2 at 0.3476 0.6278 0.1724; neighbours 5 Nb at 2.19–2.27 Å
Volume 241.7 Å³ per formula unit, formation energy -1.241 eV/atom

# Numbers of N neighbours of Nb, 192 sites with N alone

| neighbours | share |
| --- | --- |
| 6 | 48% |
| 4 | 26% |
| 5 | 13% |
| 3 | 7% |
| 7 | 3% |
| other | 3% |